## Lowest-energy products of mixtures of solids, 0 K (computed)

PuS2 + Ce = CeS + PuS
Formation energies (kJ/mol): PuS2 -522; Ce 0; CeS -459; PuS -414.
ΔE = 1×(-459) + 1×(-414) − 1×(-522) − 1×(0) = -351 ± 30 kJ/mol

AsCl5 + PdCl2: no products of lower energy found

6 PdS2 + 3 P2S5 = 4 S + P2S7 + 2 Pd3P2S8
Formation energies (kJ/mol): PdS2 -94.3; P2S5 -135.3; S 0.0; P2S7 -152.5; Pd3P2S8 -459.4.
ΔE = 4×(0.0) + 1×(-152.5) + 2×(-459.4) − 6×(-94.3) − 3×(-135.3) ≈ -100 ± 130 kJ/mol

CaO + Sc2O3 = CaSc2O4
Formation energies (kJ/mol): CaO -635.3; Sc2O3 -1922.5; CaSc2O4 -2571.4.
ΔE = 1×(-2571.4) − 1×(-635.3) − 1×(-1922.5) ≈ -14 ± 11 kJ/mol